## Relaxed crystal structure (computed, machine-learned potential, ±0.7 kcal/mol per atom)

### NaMgLa3S6O24
Space group P1 (No. 1), 105 atoms in the conventional cell
Cell: a = 8.644 Å, b = 8.646 Å, c = 24.365 Å, α = 90.67 °, β = 90.13 °, γ = 118.49 °
Na: neighbours 6 to 8 O at 2.28–3.00 Å
La: neighbours 6 to 8 O at 2.32–2.88 Å
Mg: neighbours 6 O at 1.98–2.23 Å
S: neighbours 4 O at 1.44–1.51 Å
O: neighbours 1 S at 1.44–1.51 Å, 0 to 1 Mg at 1.98–2.23 Å, 0 to 1 Na at 2.28–3.00 Å, 0 to 2 La at 2.32–2.88 Å
Volume 533.4 Å³ per formula unit, formation energy -1883 kcal/mol

* * *

## Relaxed crystal structures (±0.03 eV/atom)

Na10Mg4La4Si3S9O48
Space group P1 (No. 1), 234 atoms in the conventional cell
Cell: a = 9.197 Å, b = 15.472 Å, c = 22.053 Å, α = 90.90 °, β = 91.33 °, γ = 90.22 °
Na: neighbours 5 to 9 O at 2.11–3.04 Å
La: neighbours 7 to 9 O at 2.15–3.19 Å
Mg: neighbours 4 to 6 O at 1.91–2.49 Å
Si: neighbours 4 O at 1.60–1.68 Å
S: neighbours 4 O at 1.42–1.51 Å
O: neighbours 0 to 1 S at 1.42–1.51 Å, 0 to 3 Na at 2.11–3.04 Å, 0 to 1 Mg at 1.91–2.49 Å, 0 to 2 La at 2.15–3.19 Å, 0 to 1 Si at 1.60–1.68 Å
Volume 1045.6 Å³ per formula unit, formation energy -2.438 eV/atom

---

Na6Mg4La4SiS11O48
Space group P1 (No. 1), 222 atoms in the conventional cell
Cell: a = 8.633 Å, b = 15.152 Å, c = 22.801 Å, α = 91.88 °, β = 90.68 °, γ = 91.21 °
Na: neighbours 5 to 8 O at 2.16–3.03 Å
La: neighbours 7 to 9 O at 2.18–3.39 Å
Mg: neighbours 5 to 6 O at 1.94–2.29 Å
Si: neighbours 4 O at 1.60–1.68 Å
S: neighbours 4 O at 1.44–1.51 Å
O: neighbours 0 to 1 S at 1.44–1.51 Å, 0 to 2 La at 2.18–3.39 Å, 0 to 1 Mg at 1.94–2.29 Å, 0 to 1 Si at 1.60–1.68 Å, 0 to 3 Na at 2.16–3.03 Å
Volume 993.3 Å³ per formula unit, formation energy -2.346 eV/atom

---

Na3MgLaSiS2O12
Space group Cc (No. 9), 240 atoms in the conventional cell
Cell: a = 15.740 Å, b = 9.211 Å, c = 21.806 Å, β = 91.40 °
Na ×4 at 0.5190 0.1306 0.7595; neighbours 7 O at 2.23–2.72 Å
Na ×4 at 0.3354 0.7147 0.7705; neighbours 6 O at 2.22–2.71 Å
Na ×4 at 0.6828 0.6993 0.4058; neighbours 7 O at 2.32–2.68 Å
Na ×4 at 0.4745 0.2306 0.3978; neighbours 6 O at 2.26–2.96 Å
Na ×4 at 0.8372 0.1246 0.0888; neighbours 7 O at 2.17–2.71 Å
Na ×4 at 0.5046 0.1477 0.0766; neighbours 8 O at 2.38–3.02 Å
Na ×4 at 0.9687 0.0089 0.5075; neighbours 5 O at 2.36–2.52 Å
Na ×4 at 0.6333 0.9976 0.1668; neighbours 7 O at 2.34–2.99 Å
Na ×4 at 0.3460 0.0539 0.8328; neighbours 7 O at 2.33–2.91 Å
La ×4 at 0.4978 0.5378 0.3232; neighbours 8 O at 2.23–2.76 Å
La ×4 at 0.6721 0.9675 0.9989; neighbours 8 O at 2.29–2.68 Å
La ×4 at 0.3481 0.0189 0.6654; neighbours 8 O at 2.31–2.65 Å
Mg ×4 at 0.5096 0.5453 0.6478; neighbours 6 O at 2.04–2.35 Å
Mg ×4 at 0.6767 0.0724 0.3285; neighbours 5 O at 1.91–2.43 Å
Mg ×4 at 0.3319 0.9168 0.9864; neighbours 5 O at 1.98–2.18 Å
Si ×4 at 0.5070 0.8235 0.7479; neighbours 4 O at 1.62–1.67 Å
Si ×4 at 0.8238 0.9035 0.4253; neighbours 4 O at 1.61–1.65 Å
Si ×4 at 0.4856 0.8122 0.0924; neighbours 4 O at 1.61–1.68 Å
S ×4 at 0.8412 0.8750 0.7374; neighbours 4 O at 1.46–1.48 Å
S ×4 at 0.1556 0.8634 0.7426; neighbours 4 O at 1.44–1.50 Å
S ×4 at 0.1833 0.8696 0.4112; neighbours 4 O at 1.46–1.48 Å
S ×4 at 0.5111 0.9128 0.4191; neighbours 4 O at 1.46–1.49 Å
S ×4 at 0.3289 0.2921 0.1052; neighbours 4 O at 1.46–1.48 Å
S ×4 at 0.6660 0.3320 0.0710; neighbours 4 O at 1.45–1.49 Å
O ×4 at 0.5129 0.7534 0.6801; neighbours 1 Si at 1.62 Å, 1 Mg at 2.04 Å, 2 Na at 2.43–2.99 Å
O ×4 at 0.9080 0.9785 0.7195; neighbours 1 S at 1.48 Å, 1 Mg at 2.35 Å, 1 La at 2.64 Å, 1 Na at 2.71 Å
O ×4 at 0.0871 0.9641 0.7217; neighbours 1 S at 1.49 Å, 1 Mg at 2.13 Å, 1 La at 2.65 Å
O ×4 at 0.4907 0.3028 0.2998; neighbours 1 Si at 1.65 Å, 1 La at 2.23 Å, 2 Na at 2.26–2.52 Å
O ×4 at 0.6301 0.6828 0.3056; neighbours 1 S at 1.50 Å, 2 Na at 2.32–2.63 Å, 1 La at 2.51 Å
O ×4 at 0.3821 0.7266 0.2820; neighbours 1 S at 1.48 Å, 2 Na at 2.38–2.58 Å, 1 La at 2.66 Å
O ×4 at 0.6940 0.2775 0.3569; neighbours 1 S at 1.47 Å, 1 Mg at 2.00 Å, 1 Na at 2.91 Å
O ×4 at 0.5645 0.0395 0.4020; neighbours 1 S at 1.49 Å, 1 Na at 2.26 Å, 1 Mg at 2.43 Å, 1 La at 2.68 Å
O ×4 at 0.7330 0.9519 0.3923; neighbours 1 Si at 1.65 Å, 1 Mg at 1.97 Å, 1 Na at 2.48 Å, 1 La at 2.64 Å
O ×4 at 0.6749 0.7173 0.9665; neighbours 1 S at 1.46 Å, 1 La at 2.41 Å
O ×4 at 0.8142 0.0471 0.9956; neighbours 1 Si at 1.61 Å, 2 Na at 2.17–2.49 Å, 1 La at 2.36 Å
O ×4 at 0.5590 0.1683 0.9670; neighbours 1 S at 1.48 Å, 2 Na at 2.57–2.68 Å, 1 La at 2.65 Å
O ×4 at 0.3395 0.1561 0.0699; neighbours 1 S at 1.48 Å, 1 Na at 2.60 Å, 1 La at 2.63 Å
O ×4 at 0.2078 0.8635 0.0126; neighbours 1 S at 1.48 Å, 1 Mg at 2.11 Å, 1 Na at 2.42 Å
O ×4 at 0.3894 0.8588 0.0643; neighbours 1 Si at 1.68 Å, 1 Mg at 1.98 Å, 1 Na at 2.37 Å, 1 La at 2.57 Å
O ×4 at 0.3271 0.7497 0.6698; neighbours 1 S at 1.46 Å, 1 Na at 2.22 Å, 1 La at 2.50 Å
O ×4 at 0.4841 0.1111 0.6602; neighbours 1 Si at 1.64 Å, 3 Na at 2.23–3.02 Å, 1 La at 2.31 Å
O ×4 at 0.2073 0.0895 0.6213; neighbours 1 S at 1.45 Å, 1 La at 2.48 Å
O ×4 at 0.4023 0.6134 0.5937; neighbours 1 S at 1.47 Å, 1 Mg at 2.13 Å, 3 Na at 2.38–2.76 Å
O ×4 at 0.4908 0.3620 0.5960; neighbours 1 Si at 1.61 Å, 1 Mg at 2.05 Å, 2 Na at 2.38–2.42 Å
O ×4 at 0.5758 0.6256 0.5672; neighbours 1 S at 1.47 Å, 1 Mg at 2.19 Å, 2 Na at 2.36–2.38 Å
O ×4 at 0.1058 0.9599 0.4031; neighbours 1 S at 1.48 Å, 1 La at 2.51 Å, 2 Na at 2.52–2.96 Å
O ×4 at 0.4953 0.8196 0.3657; neighbours 1 S at 1.46 Å, 2 Na at 2.40–2.70 Å, 1 La at 2.76 Å
O ×4 at 0.9104 0.9764 0.3999; neighbours 1 Si at 1.63 Å, 1 La at 2.26 Å, 2 Na at 2.48–2.52 Å
O ×4 at 0.5906 0.0787 0.2650; neighbours 1 Si at 1.63 Å, 1 Mg at 1.91 Å, 2 Na at 2.24–2.38 Å
O ×4 at 0.6597 0.7637 0.2045; neighbours 1 S at 1.44 Å, 2 Na at 2.34–2.72 Å
O ×4 at 0.7746 0.0407 0.2675; neighbours 1 S at 1.47 Å, 1 Mg at 2.08 Å, 1 Na at 2.54 Å
O ×4 at 0.7504 0.8702 0.0893; neighbours 1 S at 1.46 Å, 1 La at 2.47 Å, 2 Na at 2.71–2.79 Å
O ×4 at 0.6706 0.1723 0.0815; neighbours 1 S at 1.49 Å, 3 Na at 2.54–2.66 Å, 1 La at 2.61 Å
O ×4 at 0.5568 0.9004 0.0545; neighbours 1 Si at 1.63 Å, 1 La at 2.29 Å, 2 Na at 2.47–2.85 Å
O ×4 at 0.2576 0.0343 0.9167; neighbours 1 S at 1.47 Å, 1 Mg at 2.18 Å, 2 Na at 2.33–2.46 Å
O ×4 at 0.3339 0.7714 0.9194; neighbours 1 Si at 1.62 Å, 1 Mg at 1.98 Å, 2 Na at 2.27–2.40 Å
O ×4 at 0.4302 0.0327 0.9415; neighbours 1 S at 1.46 Å, 1 Mg at 2.14 Å, 2 Na at 2.69 Å
O ×4 at 0.4224 0.9304 0.7553; neighbours 1 Si at 1.67 Å, 3 Na at 2.39–2.44 Å, 1 La at 2.40 Å
O ×4 at 0.3067 0.2940 0.6851; neighbours 1 S at 1.46 Å, 1 Na at 2.29 Å, 1 La at 2.65 Å
O ×4 at 0.2375 0.9397 0.7489; neighbours 1 S at 1.47 Å, 2 Na at 2.62–2.69 Å, 1 La at 2.65 Å
Volume 263.4 Å³ per formula unit, formation energy -2.489 eV/atom

---

Na14Mg4La4Si5S7O48
Space group P1 (No. 1), 246 atoms in the conventional cell
Cell: a = 9.173 Å, b = 15.463 Å, c = 22.191 Å, α = 90.73 °, β = 90.49 °, γ = 90.90 °
Na: neighbours 4 to 9 O at 2.13–3.05 Å
La: neighbours 8 to 9 O at 2.22–3.19 Å
Mg: neighbours 5 to 6 O at 1.89–2.54 Å
Si: neighbours 4 O at 1.59–1.67 Å
S: neighbours 4 O at 1.45–1.50 Å
O: neighbours 0 to 1 Si at 1.59–1.67 Å, 0 to 2 Mg at 1.89–2.54 Å, 0 to 2 La at 2.22–3.19 Å, 0 to 4 Na at 2.13–3.05 Å, 0 to 1 S at 1.45–1.50 Å
Volume 1049.0 Å³ per formula unit, formation energy -2.542 eV/atom

---

NaMgLaTeO6
Space group P2_1/m (No. 11), 20 atoms in the conventional cell
Cell: a = 5.546 Å, b = 5.511 Å, c = 7.829 Å, β = 90.31 °
Na ×2 at 0.2623 0.2500 0.5009; neighbours 7 O at 2.41–2.80 Å
La ×2 at 0.2557 0.2500 0.9990; neighbours 12 O at 2.44–3.11 Å
Mg ×2 at 0.2482 0.7500 0.2685; neighbours 6 O at 1.97–2.18 Å
Te ×2 at 0.7560 0.2500 0.2558; neighbours 6 O at 1.84–1.98 Å
O ×2 at 0.6955 0.2500 0.0068; neighbours 1 Te at 1.98 Å, 1 Mg at 2.18 Å, 4 La at 2.44–3.11 Å
O ×2 at 0.8286 0.2500 0.4861; neighbours 1 Te at 1.84 Å, 1 Mg at 1.97 Å, 3 Na at 2.41–2.80 Å
O ×4 at 0.5165 0.4946 0.2638; neighbours 1 Te at 1.89 Å, 1 Mg at 2.05 Å, 2 Na at 2.62–2.70 Å, 2 La at 2.80–2.86 Å
O ×4 at 0.0052 0.5091 0.7989; neighbours 1 Te at 1.92 Å, 1 Mg at 2.07 Å, 2 La at 2.53 Å
Volume 119.6 Å³ per formula unit, formation energy -2.503 eV/atom

---

NaMgLaTeO6
Space group Cm (No. 8), 20 atoms in the conventional cell
Cell: a = 9.517 Å, b = 5.505 Å, c = 5.538 Å, β = 125.39 °
Na ×2 at 0.2484 0.0000 0.7405; neighbours 11 O at 2.40–3.03 Å
La ×2 at 0.2497 0.5000 0.2572; neighbours 12 O at 2.39–3.15 Å
Mg ×2 at 0.0003 0.0000 0.0013; neighbours 6 O at 2.05–2.06 Å
Te ×2 at 0.4994 0.0000 0.4997; neighbours 6 O at 1.90 Å
O ×4 at 0.5409 0.2417 0.3017; neighbours 1 Te at 1.91 Å, 1 Mg at 2.05 Å, 2 Na at 2.50–3.03 Å, 2 La at 2.52–3.00 Å
O ×4 at 0.4602 0.2434 0.6987; neighbours 1 Te at 1.90 Å, 1 Mg at 2.05 Å, 2 La at 2.51–3.01 Å, 2 Na at 2.54–2.97 Å
O ×2 at 0.7604 0.5000 0.1854; neighbours 1 Te at 1.90 Å, 1 Mg at 2.06 Å, 1 Na at 2.40 Å, 2 La at 2.79 Å
O ×2 at 0.7395 0.0000 0.8152; neighbours 1 Te at 1.91 Å, 1 Mg at 2.06 Å, 2 La at 2.39–3.15 Å, 2 Na at 2.79 Å
Volume 118.3 Å³ per formula unit, formation energy -2.487 eV/atom

---

Na2MgLa2Ti2O8
Space group I4/mmm (No. 139), 30 atoms in the conventional cell
Cell: a = 3.875 Å, c = 26.871 Å
Na ×4 at 0.0000 0.0000 0.2918; neighbours 9 O at 2.26–2.92 Å
La ×4 at 0.5000 0.5000 0.0655; neighbours 8 O at 2.54–2.62 Å
Mg ×2 at 0.0000 0.0000 0.0000; neighbours 4 O at 1.94 Å
Ti ×4 at 0.0000 0.0000 0.1432; neighbours 5 O at 1.73–1.99 Å
O ×4 at 0.5000 0.0000 0.0000; neighbours 2 Mg at 1.94 Å, 4 La at 2.62 Å
O ×4 at 0.5000 0.5000 0.2924; neighbours 1 Ti at 1.73 Å, 5 Na at 2.26–2.74 Å
O ×8 at 0.5000 0.0000 0.1267; neighbours 2 Ti at 1.99 Å, 2 La at 2.54 Å, 2 Na at 2.92 Å
Volume 201.7 Å³ per formula unit, formation energy -2.962 eV/atom

---

Na2MgLa2Ti2O8
Space group Pm (No. 6), 15 atoms in the conventional cell
Cell: a = 4.056 Å, b = 4.050 Å, c = 11.418 Å, β = 90.36 °
Na ×1 at 0.7553 0.0000 0.4651; neighbours 5 O at 2.05–2.51 Å
Na ×1 at 0.2505 0.0000 0.6287; neighbours 7 O at 2.21–2.92 Å
La ×1 at 0.2611 0.0000 0.8780; neighbours 9 O at 2.29–2.98 Å
La ×1 at 0.7550 0.5000 0.1243; neighbours 9 O at 2.34–2.94 Å
Mg ×1 at 0.2820 0.5000 0.4447; neighbours 4 O at 2.03–2.11 Å
Ti ×1 at 0.7453 0.5000 0.7212; neighbours 6 O at 1.98–2.26 Å
Ti ×1 at 0.2514 0.0000 0.2588; neighbours 6 O at 2.01–2.05 Å
O ×1 at 0.2458 0.0000 0.0789; neighbours 1 Ti at 2.05 Å, 5 La at 2.29–2.94 Å
O ×1 at 0.7339 0.5000 0.9194; neighbours 1 Ti at 2.26 Å, 5 La at 2.34–2.98 Å
O ×1 at 0.2522 0.0000 0.4348; neighbours 1 Ti at 2.01 Å, 2 Mg at 2.03 Å, 3 Na at 2.05–2.21 Å
O ×1 at 0.7150 0.5000 0.5482; neighbours 1 Ti at 1.98 Å, 1 Mg at 2.11 Å, 4 Na at 2.24–2.92 Å
O ×1 at 0.7541 0.0000 0.7449; neighbours 2 Ti at 2.04 Å, 2 Na at 2.42 Å, 2 La at 2.52–2.55 Å
O ×1 at 0.2419 0.5000 0.7439; neighbours 2 Ti at 2.03–2.06 Å, 2 Na at 2.42 Å, 2 La at 2.54 Å
O ×1 at 0.7504 0.0000 0.2456; neighbours 2 Ti at 2.03 Å, 2 La at 2.45 Å, 1 Na at 2.51 Å
O ×1 at 0.2561 0.5000 0.2633; neighbours 2 Ti at 2.03 Å, 1 Mg at 2.07 Å, 2 La at 2.57 Å
Volume 187.5 Å³ per formula unit, formation energy -2.954 eV/atom